Crystal structures (calculated, machine-learned potential, ±6 kJ/mol per atom)

Lu3Th
Space group P-6m2 (No. 187), 4 atoms in the conventional cell
Cell: a = 3.521 Å, c = 11.263 Å
Lu ×1 at 0.0000 0.0000 0.0000; neighbours 12 Lu at 3.42–3.52 Å
Lu ×2 at 0.3333 0.6667 0.7557; neighbours 9 Lu at 3.42–3.52 Å, 3 Th at 3.53 Å
Th ×1 at 0.0000 0.0000 0.5000; neighbours 6 Th at 3.52 Å, 6 Lu at 3.53 Å
Volume 120.9 Å³ per formula unit, formation energy 5 kJ/mol

Lu5Tl3
Space group P6_3/mcm (No. 193), 16 atoms in the conventional cell
Cell: a = 8.760 Å, c = 6.396 Å
Lu ×4 at 0.3333 0.6667 0.5000; neighbours 6 Tl at 3.12 Å, 8 Lu at 3.20–3.77 Å
Lu ×6 at 0.0000 0.7624 0.2500; neighbours 5 Tl at 3.05–3.50 Å, 10 Lu at 3.61–3.82 Å
Tl ×6 at 0.0000 0.4001 0.2500; neighbours 9 Lu at 3.05–3.50 Å
Volume 212.5 Å³ per formula unit, formation energy -364 kJ/mol

LuTl
Space group P4/mmm (No. 123), 2 atoms in the conventional cell
Cell: a = 3.444 Å, c = 4.167 Å
Lu ×1 at 0.0000 0.0000 0.0000; neighbours 8 Tl at 3.20 Å, 6 Lu at 3.44–4.17 Å
Tl ×1 at 0.5000 0.5000 0.5000; neighbours 8 Lu at 3.20 Å, 4 Tl at 3.44 Å
Volume 49.4 Å³ per formula unit, formation energy -86 kJ/mol

YLuTl2
Space group Fm-3m (No. 225), 16 atoms in the conventional cell
Cell: a = 7.414 Å
Y ×4 at 0.0000 0.5000 0.0000; neighbours 8 Tl at 3.21 Å, 6 Lu at 3.71 Å
Lu ×4 at 0.0000 0.0000 0.0000; neighbours 8 Tl at 3.21 Å, 6 Y at 3.71 Å
Tl ×8 at 0.7500 0.7500 0.7500; neighbours 4 Lu at 3.21 Å, 4 Y at 3.21 Å
Volume 101.9 Å³ per formula unit, formation energy -193 kJ/mol

Tm3Lu
Space group P6_3/mmc (No. 194), 8 atoms in the conventional cell
Cell: a = 7.022 Å, c = 5.560 Å
Tm ×6 at 0.8331 0.1669 0.7500; neighbours 4 Lu at 3.44–3.51 Å, 8 Tm at 3.44–3.52 Å
Lu ×2 at 0.6667 0.3333 0.2500; neighbours 12 Tm at 3.44–3.51 Å
Volume 118.7 Å³ per formula unit, formation energy 2 kJ/mol

Lu3U
Space group P6_3/mmc (No. 194), 8 atoms in the conventional cell
Cell: a = 6.926 Å, c = 5.526 Å
Lu ×6 at 0.3361 0.1681 0.7500; neighbours 4 U at 3.40–3.46 Å, 8 Lu at 3.42–3.49 Å
U ×2 at 0.6667 0.3333 0.2500; neighbours 12 Lu at 3.40–3.46 Å, 6 U at 4.86 Å
Volume 114.8 Å³ per formula unit, formation energy 90 kJ/mol

Lu2Zn17
Space group R-3m (No. 166), 57 atoms in the conventional cell
Cell: a = 8.869 Å, c = 13.021 Å
Lu ×6 at 0.3333 0.6667 0.3316; neighbours 19 Zn at 3.05–3.41 Å, 1 Lu at 4.30 Å
Zn ×18 at 0.1717 0.3434 0.1812; neighbours 9 Zn at 2.51–2.84 Å, 3 Lu at 3.16–3.41 Å
Zn ×6 at 0.3333 0.6667 0.7671; neighbours 13 Zn at 2.62–2.96 Å, 1 Lu at 3.05 Å
Zn ×9 at 0.8333 0.6667 0.1667; neighbours 10 Zn at 2.56–2.70 Å, 2 Lu at 3.37 Å
Zn ×18 at 0.7001 0.0000 0.0000; neighbours 10 Zn at 2.56–2.96 Å, 2 Lu at 3.12 Å
Volume 295.6 Å³ per formula unit, formation energy -376 kJ/mol

LuZn5
Space group P6_3/mmc (No. 194), 36 atoms in the conventional cell
Cell: a = 8.785 Å, c = 8.922 Å
Lu ×6 at 0.8078 0.6155 0.7500; neighbours 16 Zn at 3.00–3.68 Å, 2 Lu at 3.72 Å
Zn ×2 at 0.0000 0.0000 0.0000; neighbours 6 Zn at 2.56 Å, 6 Lu at 3.68 Å
Zn ×4 at 0.6667 0.3333 0.9846; neighbours 9 Zn at 2.54–2.82 Å, 3 Lu at 3.00 Å
Zn ×6 at 0.5000 0.0000 0.0000; neighbours 8 Zn at 2.45–2.72 Å, 4 Lu at 3.25 Å
Zn ×6 at 0.4327 0.8654 0.7500; neighbours 10 Zn at 2.45–2.81 Å, 2 Lu at 3.10 Å
Zn ×12 at 0.1594 0.3188 0.9066; neighbours 9 Zn at 2.56–2.94 Å, 3 Lu at 3.05–3.10 Å
Volume 99.4 Å³ per formula unit, formation energy -139 kJ/mol